# Isostructural Z2CuTaI6, Z = K, Rb and Cs, Fm-3m (No. 225) (calculated, machine-learned potential, ±3 kJ/mol per atom)

K2CuTaI6: a 11.298 Å; Z–I distance 3.99 Å; energy of formation -724 kJ/mol. Rb2CuTaI6: a 11.328 Å; Z–I distance 4.00 Å; energy of formation -775 kJ/mol. Cs2CuTaI6: a 11.384 Å; Z–I distance 4.02 Å; energy of formation -843 kJ/mol.

# Isostructural Cs2QTbCl6, Q = Li, K and Rb, Fm-3m (No. 225) (±0.03 eV per atom)

compound    a (Å)   Q–Cl distance (Å)  formation energy from the elements (eV per formula unit)
Cs2LiTbCl6  10.384  2.56               -24.81
Cs2KTbCl6   11.092  2.92               -24.82
Cs2RbTbCl6  11.323  3.04               -24.58

# Isostructural Cs2JYCl6, J = Li, Na and Rb, Fm-3m (No. 225) (±0.03 eV/atom)

| compound | a (Å) | volume per formula unit (Å³) | J–Cl distance (Å) | energy of formation (eV/atom) |
| --- | --- | --- | --- | --- |
| Cs2LiYCl6 | 10.353 | 277.5 | 2.56 | -2.504 |
| Cs2NaYCl6 | 10.625 | 299.9 | 2.70 | -2.510 |
| Cs2RbYCl6 | 11.281 | 358.9 | 3.04 | -2.484 |

# Isostructural Q2ErAuCl6, Q = K, Rb and Cs, Fm-3m (No. 225) (±3 kJ/mol per atom)

compound    a (Å)   Q–Cl distance (Å)  energy of formation (kJ/mol)
K2ErAuCl6   10.508  3.72               −1820
Rb2ErAuCl6  10.536  3.73               −1873
Cs2ErAuCl6  10.599  3.75               −1938